Lowest-energy products of mixtures of solids, 0 K (calculated, from a machine-learned potential)

PbI2 + Cd -> Pb + CdI2   -31 ± 8 kJ/mol
LuCl3 + Ni: no products of lower energy found
As2Se3 + 3 Eu -> 2 As + 3 EuSe   -1302 ± 30 kJ/mol
Ga2S3 + Yb2S3: no products of lower energy found
Nd2Te3 + Al2Te3: no products of lower energy found
HfSe2 + Rb2Se: no products of lower energy found
NiTe + Li2Te: no products of lower energy found
PdBr2 + 2 Ag -> Pd + 2 AgBr   -76 ± 10 kJ/mol
BeO + HgO: no products of lower energy found
3 AgCl + Y -> 3 Ag + YCl3   -636 ± 13 kJ/mol